## Crystal structures (calculated, ±1.2 kcal/mol per atom)

CaCoO2
Space group P2_1/m (No. 11), 16 atoms in the conventional cell
Cell: a = 7.729 Å, b = 3.232 Å, c = 7.794 Å, β = 109.82 °
Ca ×2 at 0.2951 0.7500 0.9277; neighbours 6 O at 2.24–2.43 Å
Ca ×2 at 0.4317 0.2500 0.3145; neighbours 6 O at 2.30–2.34 Å
Co ×2 at 0.9368 0.2500 0.8090; neighbours 6 O at 2.13–2.25 Å
Co ×2 at 0.1794 0.2500 0.5562; neighbours 6 O at 2.04–2.27 Å
O ×2 at 0.9531 0.2500 0.3259; neighbours 5 Co at 2.04–2.27 Å, 1 Ca at 2.24 Å
O ×2 at 0.7076 0.2500 0.5624; neighbours 3 Co at 2.13–2.19 Å, 3 Ca at 2.32–2.34 Å
O ×2 at 0.8347 0.7500 0.9376; neighbours 3 Co at 2.16–2.18 Å, 3 Ca at 2.31–2.33 Å
O ×2 at 0.4285 0.2500 0.8031; neighbours 1 Co at 2.21 Å, 5 Ca at 2.30–2.43 Å
Volume 45.8 Å³ per formula unit, formation energy -204 kcal/mol

---

Na3Ni2C2P2O14
Space group Pc (No. 7), 46 atoms in the conventional cell
Cell: a = 10.079 Å, b = 6.261 Å, c = 9.999 Å, β = 118.26 °
Na ×2 at 0.7483 0.6962 0.7522; neighbours 7 O at 2.18–2.80 Å
Na ×2 at 0.2390 0.7779 0.7243; neighbours 6 O at 2.25–2.61 Å
Na ×2 at 0.2468 0.2373 0.7546; neighbours 7 O at 2.26–2.64 Å
Ni ×2 at 0.6551 0.9923 0.9355; neighbours 6 O at 1.89–1.94 Å
Ni ×2 at 0.3504 0.4914 0.5674; neighbours 6 O at 1.89–1.97 Å
P ×2 at 0.5729 0.4985 0.9306; neighbours 4 O at 1.53 Å
P ×2 at 0.4318 0.9942 0.5745; neighbours 4 O at 1.52–1.56 Å
C ×2 at 0.0908 0.5203 0.8994; neighbours 3 O at 1.21–1.32 Å
C ×2 at 0.9130 0.0069 0.6044; neighbours 3 O at 1.23–1.30 Å
O ×2 at 0.8516 0.9910 0.9568; neighbours 1 C at 1.30 Å, 1 Ni at 1.89 Å, 1 Na at 2.58 Å
O ×2 at 0.6775 0.6850 0.9423; neighbours 1 P at 1.54 Å, 1 Ni at 1.93 Å, 1 Na at 2.33 Å
O ×2 at 0.6686 0.3016 0.9432; neighbours 1 P at 1.53 Å, 1 Ni at 1.94 Å, 1 Na at 2.80 Å
O ×2 at 0.5791 0.9713 0.7202; neighbours 1 P at 1.52 Å, 1 Ni at 1.92 Å, 1 Na at 2.34 Å
O ×2 at 0.5362 0.4970 0.5639; neighbours 1 P at 1.54 Å, 1 Ni at 1.89 Å, 1 Na at 2.42 Å
O ×2 at 0.4635 0.9870 0.9368; neighbours 1 P at 1.56 Å, 1 Ni at 1.94 Å, 2 Na at 2.60 Å
O ×2 at 0.4236 0.5078 0.7830; neighbours 1 P at 1.53 Å, 1 Ni at 1.92 Å, 2 Na at 2.37 Å
O ×2 at 0.3250 0.8034 0.5449; neighbours 1 P at 1.54 Å, 1 Ni at 1.97 Å, 2 Na at 2.34–2.64 Å
O ×2 at 0.3361 0.1816 0.5777; neighbours 1 P at 1.53 Å, 1 Ni at 1.95 Å, 1 Na at 2.36 Å
O ×2 at 0.1984 0.5253 0.8604; neighbours 1 C at 1.31 Å, 1 Ni at 1.91 Å, 2 Na at 2.25 Å
O ×2 at 0.1543 0.4914 0.5484; neighbours 1 C at 1.32 Å, 1 Ni at 1.89 Å, 2 Na at 2.37–2.41 Å
O ×2 at 0.0489 0.0072 0.6917; neighbours 1 C at 1.23 Å, 2 Na at 2.29 Å
O ×2 at 0.9576 0.5241 0.8125; neighbours 1 C at 1.21 Å, 1 Na at 2.18 Å
O ×2 at 0.8063 0.0030 0.6431; neighbours 1 C at 1.30 Å, 1 Ni at 1.91 Å, 1 Na at 2.41 Å
Volume 277.9 Å³ per formula unit, formation energy -963 kcal/mol

---

NaZnPO4
Space group P2_1/c (No. 14), 84 atoms in the conventional cell
Cell: a = 8.636 Å, b = 8.090 Å, c = 17.465 Å, β = 119.43 °
Na ×4 at 0.2955 0.5340 0.5660; neighbours 6 O at 2.30–2.75 Å
Na ×4 at 0.6460 0.4648 0.9078; neighbours 6 O at 2.33–2.86 Å
Na ×4 at 0.0047 0.4623 0.7476; neighbours 5 O at 2.35–3.00 Å
Zn ×4 at 0.6824 0.7781 0.7658; neighbours 4 O at 1.93–1.96 Å
Zn ×4 at 0.0325 0.2836 0.9210; neighbours 4 O at 1.93–1.95 Å
Zn ×4 at 0.3447 0.7785 0.9063; neighbours 4 O at 1.94–1.96 Å
P ×4 at 0.6907 0.1711 0.7671; neighbours 4 O at 1.54 Å
P ×4 at 0.0253 0.6729 0.9218; neighbours 4 O at 1.53 Å
P ×4 at 0.3508 0.1717 0.9078; neighbours 4 O at 1.53 Å
O ×4 at 0.4090 0.6478 0.8331; neighbours 1 P at 1.54 Å, 1 Zn at 1.94 Å, 1 Na at 2.34 Å
O ×4 at 0.4266 0.7584 0.7018; neighbours 1 P at 1.54 Å, 1 Zn at 1.93 Å, 2 Na at 2.38–2.75 Å
O ×4 at 0.1384 0.7712 0.7046; neighbours 1 P at 1.54 Å, 1 Zn at 1.95 Å, 2 Na at 2.37–3.00 Å
O ×4 at 0.2544 0.5020 0.6872; neighbours 1 P at 1.54 Å, 1 Zn at 1.95 Å, 2 Na at 2.33–2.85 Å
O ×4 at 0.0896 0.7687 0.8666; neighbours 1 P at 1.54 Å, 1 Zn at 1.96 Å, 1 Na at 2.35 Å
O ×4 at 0.7588 0.7700 0.6773; neighbours 1 P at 1.53 Å, 1 Zn at 1.96 Å, 1 Na at 2.38 Å
O ×4 at 0.0729 0.7706 0.0063; neighbours 1 P at 1.54 Å, 1 Zn at 1.94 Å, 2 Na at 2.30–2.86 Å
O ×4 at 0.8237 0.6434 0.8681; neighbours 1 P at 1.54 Å, 1 Zn at 1.93 Å, 1 Na at 2.44 Å
O ×4 at 0.1237 0.5069 0.9478; neighbours 1 P at 1.53 Å, 1 Zn at 1.93 Å, 1 Na at 2.33 Å
O ×4 at 0.7588 0.6484 0.5453; neighbours 1 P at 1.54 Å, 1 Zn at 1.94 Å, 1 Na at 2.30 Å
O ×4 at 0.3968 0.0025 0.8845; neighbours 1 P at 1.53 Å, 1 Zn at 1.95 Å, 1 Na at 2.37 Å
O ×4 at 0.4739 0.7368 0.0322; neighbours 1 P at 1.54 Å, 1 Zn at 1.94 Å, 2 Na at 2.43–2.66 Å
Volume 88.6 Å³ per formula unit, formation energy -392 kcal/mol

---

CrFeO3
Space group P1 (No. 1), 80 atoms in the conventional cell
Cell: a = 9.219 Å, b = 9.385 Å, c = 10.784 Å, α = 99.39 °, β = 97.77 °, γ = 97.67 °
Cr: neighbours 5 to 6 O at 1.82–2.53 Å, 0 to 1 Fe at 2.58–2.63 Å, 0 to 1 Cr at 2.58 Å
Fe: neighbours 4 to 6 O at 1.82–2.32 Å, 0 to 1 Cr at 2.58–2.63 Å, 0 to 1 Fe at 2.63 Å
O: neighbours 0 to 4 Cr at 1.82–2.53 Å, 0 to 4 Fe at 1.82–2.32 Å
Volume 56.3 Å³ per formula unit, formation energy -199 kcal/mol

---

AlFe2BO5
Space group Pbam (No. 55), 36 atoms in the conventional cell
Cell: a = 9.519 Å, b = 12.071 Å, c = 2.905 Å
Al ×4 at 0.7408 0.8852 0.5000; neighbours 6 O at 1.91–1.98 Å
Fe ×4 at 0.4919 0.7269 0.0000; neighbours 6 O at 1.97–2.18 Å
Fe ×2 at 0.5000 0.0000 0.0000; neighbours 6 O at 2.03–2.20 Å
Fe ×2 at 0.0000 0.0000 0.5000; neighbours 6 O at 2.00–2.17 Å
B ×4 at 0.7593 0.6367 0.5000; neighbours 3 O at 1.37–1.38 Å
O ×4 at 0.8341 0.5386 0.5000; neighbours 1 B at 1.38 Å, 1 Al at 1.98 Å, 2 Fe at 2.20 Å
O ×4 at 0.6149 0.8586 0.0000; neighbours 2 Al at 1.91 Å, 2 Fe at 1.97–2.03 Å
O ×4 at 0.6158 0.6379 0.5000; neighbours 1 B at 1.37 Å, 3 Fe at 2.00–2.16 Å
O ×4 at 0.8680 0.9157 0.0000; neighbours 2 Al at 1.93 Å, 3 Fe at 2.09–2.17 Å
O ×4 at 0.8280 0.7371 0.5000; neighbours 1 B at 1.38 Å, 1 Al at 1.97 Å, 2 Fe at 2.18 Å
Volume 83.4 Å³ per formula unit, formation energy -494 kcal/mol

---

Rb2LiNb2Te2O12
Space group P1 (No. 1), 19 atoms in the conventional cell
Cell: a = 7.327 Å, b = 7.334 Å, c = 7.341 Å, α = 90.22 °, β = 119.83 °, γ = 119.85 °
Rb ×1 at 0.1704 0.5203 0.3643; neighbours 11 O at 2.85–3.72 Å
Rb ×1 at 0.8278 0.4904 0.6819; neighbours 9 O at 2.81–3.62 Å
Li ×1 at 0.5027 0.0038 0.3780; neighbours 2 O at 1.85 Å
Nb ×1 at 0.4962 0.0008 0.9813; neighbours 6 O at 1.85–2.11 Å
Nb ×1 at 0.9907 0.0070 0.4999; neighbours 6 O at 1.91–2.04 Å
Te ×1 at 0.5042 0.5039 0.0107; neighbours 6 O at 1.90–1.93 Å
Te ×1 at 0.0086 0.0056 0.0101; neighbours 6 O at 1.98–2.02 Å
O ×1 at 0.7485 0.6814 0.9431; neighbours 2 Te at 1.93–2.02 Å, 1 Rb at 2.81 Å
O ×1 at 0.7499 0.0761 0.3268; neighbours 1 Li at 1.85 Å, 2 Nb at 1.91–2.11 Å, 2 Rb at 3.06–3.62 Å
O ×1 at 0.1457 0.0821 0.3321; neighbours 1 Nb at 1.97 Å, 1 Te at 1.99 Å, 2 Rb at 3.13–3.58 Å
O ×1 at 0.3797 0.6872 0.9445; neighbours 1 Te at 1.91 Å, 1 Nb at 1.98 Å, 2 Rb at 2.93–3.69 Å
O ×1 at 0.7680 0.0906 0.9484; neighbours 1 Nb at 1.91 Å, 1 Te at 2.00 Å, 2 Rb at 3.11–3.50 Å
O ×1 at 0.7480 0.6859 0.3172; neighbours 1 Te at 1.91 Å, 1 Nb at 1.99 Å, 2 Rb at 2.98–3.72 Å
O ×1 at 0.2613 0.3309 0.0809; neighbours 2 Te at 1.93–2.01 Å, 1 Rb at 3.00 Å
O ×1 at 0.2395 0.9258 0.6878; neighbours 2 Nb at 1.85–2.04 Å, 2 Rb at 3.09–3.46 Å
O ×1 at 0.8588 0.9254 0.6871; neighbours 1 Te at 1.98 Å, 1 Nb at 1.98 Å, 2 Rb at 3.08–3.61 Å
O ×1 at 0.6267 0.3203 0.0710; neighbours 1 Te at 1.90 Å, 1 Nb at 1.99 Å, 1 Rb at 2.88 Å
O ×1 at 0.2536 0.9284 0.0795; neighbours 1 Li at 1.86 Å, 1 Te at 1.98 Å, 1 Nb at 2.07 Å, 2 Rb at 3.08–3.63 Å
O ×1 at 0.2569 0.3205 0.7038; neighbours 1 Te at 1.91 Å, 1 Nb at 1.98 Å, 1 Rb at 2.85 Å
Volume 279.8 Å³ per formula unit, formation energy -875 kcal/mol

---

Ir3CuBi12
Space group Pm (No. 6), 16 atoms in the conventional cell
Cell: a = 8.920 Å, b = 4.177 Å, c = 11.434 Å, β = 90.33 °
Cu ×1 at 0.5972 0.5000 0.9796; neighbours 2 Ir at 2.71 Å, 7 Bi at 2.75–2.97 Å
Bi ×1 at 0.7990 0.5000 0.6133; neighbours 3 Ir at 2.76–2.94 Å, 9 Bi at 3.43–3.64 Å
Bi ×1 at 0.2865 0.5000 0.8843; neighbours 2 Ir at 2.79 Å, 1 Cu at 2.97 Å, 9 Bi at 3.38–3.55 Å
Bi ×1 at 0.2107 0.0000 0.3889; neighbours 3 Ir at 2.75–2.94 Å, 9 Bi at 3.47–3.63 Å
Bi ×1 at 0.6922 0.0000 0.1252; neighbours 2 Cu at 2.80 Å, 1 Ir at 2.81 Å, 6 Bi at 3.24–3.66 Å
Bi ×1 at 0.8901 0.5000 0.9047; neighbours 1 Cu at 2.75 Å, 6 Bi at 3.43–3.55 Å
Bi ×1 at 0.4014 0.5000 0.6029; neighbours 1 Ir at 2.78 Å, 10 Bi at 3.38–3.63 Å
Bi ×1 at 0.1082 0.0000 0.0901; neighbours 1 Ir at 2.82 Å, 7 Bi at 3.43–3.55 Å
Bi ×1 at 0.6082 0.0000 0.4008; neighbours 1 Ir at 2.76 Å, 8 Bi at 3.24–3.63 Å
Bi ×1 at 0.9137 0.5000 0.3176; neighbours 3 Ir at 2.78–2.90 Å, 7 Bi at 3.47–3.61 Å
Bi ×1 at 0.3915 0.5000 0.1800; neighbours 2 Ir at 2.81 Å, 1 Cu at 2.94 Å, 7 Bi at 3.43–3.57 Å
Bi ×1 at 0.0941 0.0000 0.6821; neighbours 3 Ir at 2.78–2.89 Å, 7 Bi at 3.45–3.57 Å
Bi ×1 at 0.5885 0.0000 0.8148; neighbours 1 Ir at 2.80 Å, 2 Cu at 2.81 Å, 9 Bi at 3.50–3.66 Å
Ir ×1 at 0.1072 0.5000 0.5222; neighbours 7 Bi at 2.75–2.94 Å, 2 Ir at 2.82 Å
Ir ×1 at 0.4096 0.0000 0.0157; neighbours 2 Cu at 2.71 Å, 7 Bi at 2.79–2.82 Å
Ir ×1 at 0.9017 0.0000 0.4778; neighbours 7 Bi at 2.76–2.94 Å, 2 Ir at 2.82 Å
Volume 426.0 Å³ per formula unit, formation energy 23 kcal/mol

---

Li5Mg11W12O48
Space group Pm (No. 6), 76 atoms in the conventional cell
Cell: a = 5.123 Å, b = 10.347 Å, c = 17.651 Å, β = 90.13 °
Li ×1 at 0.7640 0.5000 0.2979; neighbours 6 O at 2.14–2.18 Å
Li ×1 at 0.7325 0.0000 0.8022; neighbours 6 O at 2.11–2.23 Å
Li ×1 at 0.2544 0.5000 0.1954; neighbours 6 O at 2.08–2.30 Å
Li ×1 at 0.2317 0.0000 0.7027; neighbours 6 O at 2.15–2.18 Å
Li ×1 at 0.0877 0.5000 0.7567; neighbours 6 O at 1.98–2.33 Å
Mg ×1 at 0.9121 0.0000 0.2486; neighbours 6 O at 2.02 Å
Mg ×2 at 0.7394 0.8264 0.9704; neighbours 6 O at 2.04–2.15 Å
Mg ×2 at 0.7552 0.3211 0.4722; neighbours 6 O at 2.04–2.11 Å
Mg ×1 at 0.5961 0.5000 0.7528; neighbours 6 O at 1.99–2.11 Å
Mg ×1 at 0.4115 0.0000 0.2485; neighbours 6 O at 2.00–2.06 Å
Mg ×2 at 0.2493 0.8324 0.5296; neighbours 6 O at 2.02–2.20 Å
Mg ×2 at 0.2578 0.3283 0.0266; neighbours 6 O at 2.02–2.13 Å
W ×1 at 0.7969 0.5000 0.9428; neighbours 6 O at 1.80–2.79 Å
W ×2 at 0.7680 0.7779 0.6570; neighbours 4 O at 1.75–1.82 Å
W ×2 at 0.7310 0.2763 0.1543; neighbours 4 O at 1.75–1.80 Å
W ×1 at 0.7108 0.0000 0.4411; neighbours 4 O at 1.82–1.86 Å
W ×1 at 0.2913 0.5000 0.5566; neighbours 4 O at 1.75–1.82 Å
W ×2 at 0.2630 0.2254 0.8431; neighbours 4 O at 1.76–1.81 Å
W ×2 at 0.2271 0.2763 0.3457; neighbours 4 O at 1.74–1.81 Å
W ×1 at 0.2042 0.0000 0.0572; neighbours 6 O at 1.84–2.82 Å
O ×2 at 0.9451 0.3652 0.3738; neighbours 1 W at 1.78 Å, 1 Mg at 2.04 Å, 1 Li at 2.14 Å
O ×1 at 0.9441 0.0000 0.9838; neighbours 1 W at 1.86 Å, 2 Mg at 2.09 Å
O ×2 at 0.9299 0.3723 0.2123; neighbours 1 W at 1.75 Å, 2 Li at 2.14–2.18 Å
O ×2 at 0.9264 0.7659 0.0736; neighbours 2 W at 1.80–2.82 Å, 2 Mg at 2.13–2.15 Å
O ×2 at 0.9248 0.8593 0.4632; neighbours 1 W at 1.86 Å, 2 Mg at 2.05 Å
O ×2 at 0.8440 0.3682 0.7041; neighbours 1 W at 1.77 Å, 1 Mg at 2.05 Å, 1 Li at 2.07 Å
O ×1 at 0.8355 0.5000 0.8415; neighbours 1 W at 1.80 Å, 1 Li at 1.98 Å, 1 Mg at 1.99 Å
O ×1 at 0.6660 0.0000 0.3387; neighbours 1 W at 1.82 Å, 2 Mg at 2.03–2.06 Å
O ×2 at 0.6583 0.8683 0.2061; neighbours 1 W at 1.79 Å, 2 Mg at 2.01–2.03 Å
O ×2 at 0.5836 0.6401 0.9651; neighbours 1 W at 1.86 Å, 2 Mg at 2.02–2.09 Å
O ×2 at 0.5762 0.2643 0.5736; neighbours 1 W at 1.82 Å, 2 Mg at 2.10 Å
O ×2 at 0.5628 0.8735 0.7125; neighbours 1 W at 1.75 Å, 2 Li at 2.15–2.23 Å
O ×1 at 0.5699 0.5000 0.4926; neighbours 1 W at 1.82 Å, 2 Mg at 2.11 Å
O ×2 at 0.5430 0.8644 0.8720; neighbours 1 W at 1.78 Å, 1 Mg at 2.04 Å, 1 Li at 2.11 Å
O ×2 at 0.4471 0.3645 0.1284; neighbours 1 W at 1.78 Å, 1 Mg at 2.07 Å, 1 Li at 2.08 Å
O ×1 at 0.4524 0.0000 0.5146; neighbours 1 W at 1.86 Å, 2 Mg at 2.04 Å
O ×2 at 0.4275 0.3734 0.2902; neighbours 1 W at 1.74 Å, 2 Li at 2.17–2.30 Å
O ×2 at 0.4247 0.7638 0.4274; neighbours 1 W at 1.81 Å, 2 Mg at 2.06–2.14 Å
O ×2 at 0.4156 0.8589 0.0368; neighbours 1 W at 1.85 Å, 2 Mg at 2.06–2.11 Å
O ×2 at 0.3453 0.3669 0.7919; neighbours 1 W at 1.77 Å, 1 Li at 2.00 Å, 1 Mg at 2.01 Å
O ×1 at 0.3692 0.5000 0.6530; neighbours 1 W at 1.75 Å, 1 Mg at 2.11 Å, 1 Li at 2.33 Å
O ×1 at 0.1641 0.0000 0.1608; neighbours 1 W at 1.84 Å, 2 Mg at 2.00–2.02 Å
O ×2 at 0.1584 0.8692 0.2947; neighbours 1 W at 1.79 Å, 2 Mg at 2.02–2.04 Å
O ×2 at 0.0887 0.3645 0.5353; neighbours 1 W at 1.78 Å, 2 Mg at 2.09–2.20 Å
O ×2 at 0.0702 0.2688 0.9251; neighbours 2 W at 1.81–2.79 Å, 2 Mg at 2.12 Å
O ×2 at 0.0592 0.8709 0.7862; neighbours 1 W at 1.76 Å, 2 Li at 2.16–2.18 Å
O ×1 at 0.0572 0.5000 0.0174; neighbours 1 W at 1.87 Å, 2 Mg at 2.06 Å
O ×2 at 0.0524 0.8636 0.6266; neighbours 1 W at 1.79 Å, 1 Mg at 2.02 Å, 1 Li at 2.15 Å
Volume 935.6 Å³ per formula unit, formation energy -4396 kcal/mol